Crystal structure (computed, from a machine-learned potential, ±0.03 eV/atom)

### Ba2S2O3F2
Space group P1 (No. 1), 9 atoms in the conventional cell
Cell: a = 4.525 Å, b = 4.592 Å, c = 7.946 Å, α = 76.62 °, β = 78.28 °, γ = 87.72 °
Ba ×1 at 0.1892 0.1921 0.6838; neighbours 4 F at 2.60–2.71 Å, 3 O at 2.73–2.77 Å
Ba ×1 at 0.8028 0.8111 0.3088; neighbours 4 F at 2.64–2.79 Å, 3 O at 2.68–2.95 Å
S ×1 at 0.5827 0.6602 0.9090; neighbours 2 O at 1.50 Å, 1 S at 2.20 Å
S ×1 at 0.3700 0.3855 0.1678; neighbours 1 O at 1.59 Å, 1 S at 2.20 Å
O ×1 at 0.8806 0.7439 0.9415; neighbours 1 S at 1.50 Å, 2 Ba at 2.74–2.95 Å
O ×1 at 0.6313 0.4206 0.8060; neighbours 1 S at 1.50 Å, 2 Ba at 2.73–2.77 Å
O ×1 at 0.3360 0.0612 0.1343; neighbours 1 S at 1.59 Å, 2 Ba at 2.68–2.82 Å
F ×1 at 0.7595 0.2289 0.4922; neighbours 4 Ba at 2.64–2.73 Å
F ×1 at 0.2410 0.7507 0.5162; neighbours 4 Ba at 2.60–2.79 Å
Volume 157.3 Å³ per formula unit, formation energy -2.568 eV/atom